# Lowest-energy products of mixtures of solids, 0 K (calculated, machine-learned potential)

18 P2S3 + TcS2 ⟶ 8 P4S7 + TcP4   -27 ± 20 kcal/mol
3 ThSe2 + 4 Tm ⟶ Th + 2 ThSe + 4 TmSe   -113 ± 11 kcal/mol
LaCl3 + YbCl3: no products of lower energy found
ReS2 + PdS: no products of lower energy found
CaS + Rb: no products of lower energy found
3 TcF4 + 4 Fe ⟶ 3 Tc + 4 FeF3   -249 ± 9 kcal/mol

---

RuS2 + Sm2S3: no products of lower energy found
RhI3 + HoI3: no products of lower energy found
EuTe + Bi: no products of lower energy found
IrCl3 + SrCl2: no products of lower energy found
RhI3 + SrI2: no products of lower energy found
NiF2 + ScF3: no products of lower energy found

---

3 CO2 + 4 Fe ⟶ 3 C + 2 Fe2O3   -379 ± 20 kJ/mol
In2Se3 + 6 Li ⟶ 2 In + 3 Li2Se   -944 ± 40 kJ/mol
OsO2 + Ce ⟶ Os + CeO2   -818 ± 8 kJ/mol
BaI2 + TmI3: no products of lower energy found
3 CuO + 2 Ce ⟶ 3 Cu + Ce2O3   -1344 ± 15 kJ/mol
2 PF5 + 3 Nb ⟶ 2 NbF5 + NbP2   -639 ± 30 kJ/mol
TcS2 + Np2S5: no products of lower energy found
TaF5 + AsF3: no products of lower energy found
ErN + Pm: no products of lower energy found
NaCl + NbCl5 ⟶ NaNbCl6   -2 ± 6 kJ/mol